Relaxed crystal structures (computed, from a machine-learned potential, ±0.07 eV per atom)

UCo2Ge2
Space group P4/nmm (No. 129), 10 atoms in the conventional cell, origin choice 2
Cell: a = 4.003 Å, c = 9.640 Å
U ×2 at 0.7500 0.7500 0.2511; neighbours 9 Ge at 3.05–3.70 Å, 9 Co at 3.06–3.64 Å, 4 U at 4.00 Å
Co ×2 at 0.7500 0.2500 0.0000; neighbours 4 Ge at 2.38 Å, 4 Co at 2.83 Å, 4 U at 3.14 Å
Co ×2 at 0.7500 0.7500 0.6285; neighbours 5 Ge at 2.30–2.35 Å, 5 U at 3.06–3.64 Å
Ge ×2 at 0.7500 0.2500 0.5000; neighbours 4 Co at 2.35 Å, 4 Ge at 2.83 Å, 4 U at 3.12 Å
Ge ×2 at 0.7500 0.7500 0.8668; neighbours 5 Co at 2.30–2.38 Å, 5 U at 3.05–3.70 Å
Volume 77.2 Å³ per formula unit, formation energy -2.52 eV per formula unit
Same arrangement of atoms: CePd2Sn2, LaCu2Sn2, NdNi2Sn2

---

LiCu2Cr2W4O16
Space group P1 (No. 1), 25 atoms in the conventional cell
Cell: a = 4.960 Å, b = 7.305 Å, c = 7.449 Å, α = 101.83 °, β = 90.43 °, γ = 90.16 °
Li ×1 at 0.2465 0.5437 0.9131; neighbours 6 O at 1.94–2.14 Å
Cr ×1 at 0.2522 0.8296 0.1829; neighbours 6 O at 1.96–2.03 Å
Cr ×1 at 0.7465 0.1810 0.8288; neighbours 6 O at 1.99–2.02 Å
Cu ×1 at 0.2419 0.3167 0.6229; neighbours 5 O at 1.97–2.38 Å
Cu ×1 at 0.7488 0.6537 0.3472; neighbours 6 O at 2.06–2.44 Å
W ×1 at 0.2423 0.8430 0.6632; neighbours 6 O at 1.79–2.23 Å
W ×1 at 0.7595 0.1588 0.3388; neighbours 6 O at 1.80–2.19 Å
W ×1 at 0.2572 0.3297 0.1626; neighbours 6 O at 1.82–2.10 Å
W ×1 at 0.7459 0.6740 0.8401; neighbours 6 O at 1.82–2.10 Å
O ×1 at 0.5896 0.9352 0.2993; neighbours 1 W at 1.80 Å, 1 Cr at 1.96 Å, 1 Cu at 2.30 Å
O ×1 at 0.4107 0.0665 0.7077; neighbours 1 W at 1.80 Å, 1 Cr at 1.99 Å, 1 Cu at 2.22 Å
O ×1 at 0.9270 0.7046 0.0573; neighbours 1 W at 1.82 Å, 1 Cr at 1.98 Å, 1 Li at 2.14 Å, 1 Cu at 2.44 Å
O ×1 at 0.0853 0.3026 0.9413; neighbours 1 W at 1.82 Å, 1 Li at 1.98 Å, 1 Cr at 1.99 Å
O ×1 at 0.0849 0.0767 0.1995; neighbours 2 W at 1.95–2.10 Å, 1 Cr at 1.97 Å
O ×1 at 0.9188 0.9268 0.8035; neighbours 2 W at 1.95–2.10 Å, 1 Cr at 2.02 Å
O ×1 at 0.4146 0.8022 0.9300; neighbours 2 W at 1.95–2.23 Å, 1 Cr at 2.03 Å, 1 Li at 2.04 Å
O ×1 at 0.5819 0.1939 0.0777; neighbours 2 W at 1.94–2.19 Å, 1 Cr at 2.02 Å
O ×1 at 0.1151 0.8225 0.4338; neighbours 1 W at 1.79 Å, 1 Cr at 2.00 Å, 1 Cu at 2.21 Å
O ×1 at 0.8769 0.1807 0.5719; neighbours 1 W at 1.80 Å, 1 Cr at 2.02 Å, 1 Cu at 2.06 Å
O ×1 at 0.3796 0.5678 0.1755; neighbours 1 W at 1.82 Å, 1 Cr at 2.01 Å, 1 Li at 2.03 Å, 1 Cu at 2.24 Å
O ×1 at 0.6051 0.4391 0.8230; neighbours 1 W at 1.83 Å, 1 Li at 2.00 Å, 1 Cr at 2.02 Å, 1 Cu at 2.38 Å
O ×1 at 0.4540 0.3103 0.3990; neighbours 2 W at 1.88–2.04 Å, 1 Cu at 1.97 Å
O ×1 at 0.5545 0.6981 0.6022; neighbours 2 W at 1.88–2.04 Å, 1 Cu at 2.10 Å
O ×1 at 0.0617 0.5946 0.6981; neighbours 2 W at 1.92–2.09 Å, 1 Li at 1.94 Å, 1 Cu at 2.19 Å
O ×1 at 0.9495 0.4016 0.3090; neighbours 2 W at 1.89–2.06 Å, 1 Cu at 2.06 Å
Volume 264.2 Å³ per formula unit, formation energy -50.18 eV per formula unit

---

Si3Cl8O2
Space group Pnma (No. 62), 52 atoms in the conventional cell
Cell: a = 10.540 Å, b = 20.236 Å, c = 6.119 Å
Si ×4 at 0.2883 0.7500 0.9754; neighbours 2 O at 1.60 Å, 2 Cl at 2.01 Å
Si ×8 at 0.9149 0.6140 0.6161; neighbours 1 O at 1.60 Å, 3 Cl at 2.01 Å
Cl ×8 at 0.0821 0.6203 0.4577; neighbours 1 Si at 2.02 Å
Cl ×8 at 0.7020 0.0527 0.9526; neighbours 1 Si at 2.01 Å
Cl ×8 at 0.9428 0.9203 0.9201; neighbours 1 Si at 2.01 Å
Cl ×4 at 0.8161 0.7500 0.1986; neighbours 1 Si at 2.02 Å
Cl ×4 at 0.6013 0.7500 0.5879; neighbours 1 Si at 2.01 Å
O ×8 at 0.8519 0.6860 0.6334; neighbours 2 Si at 1.60 Å
Volume 326.3 Å³ per formula unit, formation energy -24.24 eV per formula unit